Crystal structure (calculated, from a machine-learned potential, ±3 kJ/mol per atom)

### BiC4S2Cl3O2
Space group P1 (No. 1), 24 atoms in the conventional cell
Cell: a = 7.829 Å, b = 8.772 Å, c = 8.986 Å, α = 98.58 °, β = 111.88 °, γ = 107.42 °
Bi ×1; neighbours 1 C at 2.22 Å, 4 Cl at 2.53–3.23 Å, 1 O at 2.71 Å
Bi ×1; neighbours 1 C at 2.24 Å, 4 Cl at 2.54–3.15 Å, 1 O at 2.72 Å
C ×1; neighbours 1 C at 1.22 Å, 1 S at 1.70 Å
C ×1; neighbours 1 C at 1.22 Å, 1 S at 1.70 Å
C ×1; neighbours 1 C at 1.22 Å, 1 Bi at 2.24 Å
C ×1; neighbours 1 C at 1.22 Å, 1 Bi at 2.22 Å
C ×1; neighbours 2 C at 1.26–1.30 Å
C ×1; neighbours 2 C at 1.26–1.30 Å
C ×1; neighbours 1 C at 1.26 Å, 1 S at 1.61 Å
C ×1; neighbours 1 C at 1.26 Å, 1 S at 1.61 Å
S ×1; neighbours 1 O at 1.47 Å, 1 C at 1.70 Å, 1 Cl at 2.10 Å
S ×1; neighbours 1 O at 1.47 Å, 1 C at 1.70 Å, 1 Cl at 2.09 Å
S ×1; neighbours 1 O at 1.49 Å, 1 C at 1.61 Å
S ×1; neighbours 1 O at 1.49 Å, 1 C at 1.61 Å
Cl ×1; neighbours 1 S at 2.10 Å
Cl ×1; neighbours 1 S at 2.09 Å
Cl ×1; neighbours 2 Bi at 2.56–2.95 Å
Cl ×1; neighbours 2 Bi at 2.53–3.15 Å
Cl ×1; neighbours 2 Bi at 2.54–3.23 Å
Cl ×1; neighbours 2 Bi at 2.57–2.98 Å
O ×1; neighbours 1 S at 1.47 Å, 1 Bi at 2.71 Å
O ×1; neighbours 1 S at 1.47 Å, 1 Bi at 2.72 Å
O ×1; neighbours 1 S at 1.49 Å
O ×1; neighbours 1 S at 1.49 Å
Volume 261.1 Å³ per formula unit, formation energy 78 kJ/mol